Relaxed crystal structure (computed, ±3 kJ/mol per atom)

### TlGdW2O8
Space group C2/c (No. 15), 48 atoms in the conventional cell
Cell: a = 10.661 Å, b = 10.507 Å, c = 7.521 Å, β = 130.52 °
Gd ×4; neighbours 8 O at 2.30–2.67 Å
Tl ×4; neighbours 8 O at 2.78–2.99 Å
W ×8; neighbours 6 O at 1.78–2.27 Å
O ×8; neighbours 2 W at 1.79–2.27 Å, 2 Tl at 2.78–2.90 Å
O ×8; neighbours 1 W at 1.83 Å, 2 Gd at 2.37–2.67 Å
O ×8; neighbours 2 W at 1.95–2.10 Å, 1 Gd at 2.30 Å, 1 Tl at 2.99 Å
O ×8; neighbours 1 W at 1.78 Å, 1 Gd at 2.32 Å, 1 Tl at 2.95 Å
Volume 160.1 Å³ per formula unit, formation energy −2909 kJ/mol

* * *

Relaxed crystal structures (±0.03 eV per atom)

GdVO4
Space group I4_1/amd (No. 141), 24 atoms in the conventional cell, origin choice 2
Cell: a = 7.191 Å, c = 6.319 Å
Gd ×4 at 0.5000 0.2500 0.6250; neighbours 8 O at 2.33–2.45 Å
V ×4 at 0.0000 0.2500 0.3750; neighbours 4 O at 1.71 Å
O ×16 at 0.0000 0.4327 0.2018; neighbours 1 V at 1.71 Å, 2 Gd at 2.33–2.45 Å
Volume 81.7 Å³ per formula unit, formation energy -19.08 eV per formula unit

---

Gd2V2O7
Space group Fd-3m (No. 227), 88 atoms in the conventional cell, origin choice 2
Cell: a = 10.044 Å
Gd ×16 at 0.7500 0.7500 0.5000; neighbours 8 O at 2.17–2.47 Å
V ×16 at 0.5000 0.5000 0.0000; neighbours 6 O at 1.94 Å
O ×48 at 0.5788 0.8750 0.3750; neighbours 2 V at 1.94 Å, 2 Gd at 2.47 Å
O ×8 at 0.3750 0.3750 0.3750; neighbours 4 Gd at 2.17 Å
Volume 126.7 Å³ per formula unit, formation energy -34.81 eV per formula unit

---

Gd3YV4O16
Space group C222 (No. 21), 48 atoms in the conventional cell
Cell: a = 6.308 Å, b = 10.138 Å, c = 10.138 Å
Gd ×2 at 0.5000 0.0000 0.5000; neighbours 8 O at 2.34–2.44 Å
Gd ×4 at 0.2500 0.7500 0.7513; neighbours 8 O at 2.32–2.45 Å
Y ×2 at 0.0000 0.0000 0.0000; neighbours 8 O at 2.30–2.43 Å
V ×4 at 0.7500 0.7500 0.7523; neighbours 4 O at 1.71 Å
V ×2 at 0.5000 0.0000 0.0000; neighbours 4 O at 1.71 Å
V ×2 at 0.0000 0.0000 0.5000; neighbours 4 O at 1.71 Å
O ×8 at 0.5771 0.6577 0.8438; neighbours 1 V at 1.71 Å, 1 Y at 2.30 Å, 1 Gd at 2.45 Å
O ×8 at 0.5770 0.1586 0.3399; neighbours 1 V at 1.71 Å, 2 Gd at 2.34–2.44 Å
O ×8 at 0.3251 0.0909 0.0911; neighbours 1 V at 1.71 Å, 1 Gd at 2.32 Å, 1 Y at 2.43 Å
O ×8 at 0.8265 0.0917 0.5915; neighbours 1 V at 1.71 Å, 2 Gd at 2.33–2.44 Å
Volume 324.2 Å³ per formula unit, formation energy -76.59 eV per formula unit

---

GdY3V4O16
Space group C222 (No. 21), 48 atoms in the conventional cell
Cell: a = 6.279 Å, b = 10.084 Å, c = 10.084 Å
Gd ×2 at 0.0000 0.0000 0.5000; neighbours 8 O at 2.32–2.44 Å
Y ×2 at 0.5000 0.0000 0.0000; neighbours 8 O at 2.29–2.43 Å
Y ×4 at 0.2500 0.7500 0.2487; neighbours 8 O at 2.29–2.43 Å
V ×4 at 0.7500 0.7500 0.2477; neighbours 4 O at 1.71 Å
V ×2 at 0.5000 0.0000 0.5000; neighbours 4 O at 1.71 Å
V ×2 at 0.0000 0.0000 0.0000; neighbours 4 O at 1.71 Å
O ×8 at 0.5747 0.6589 0.3397; neighbours 1 V at 1.71 Å, 1 Gd at 2.32 Å, 1 Y at 2.42 Å
O ×8 at 0.5752 0.1578 0.8436; neighbours 1 V at 1.71 Å, 2 Y at 2.29–2.43 Å
O ×8 at 0.3270 0.0926 0.5924; neighbours 1 V at 1.71 Å, 1 Y at 2.31 Å, 1 Gd at 2.44 Å
O ×8 at 0.8255 0.0919 0.0920; neighbours 1 V at 1.71 Å, 2 Y at 2.29–2.43 Å
Volume 319.2 Å³ per formula unit, formation energy -77.21 eV per formula unit

---

GdWO5
Space group P2_1/c (No. 14), 28 atoms in the conventional cell
Cell: a = 5.345 Å, b = 12.511 Å, c = 6.929 Å, β = 118.24 °
Gd ×4 at 0.3450 0.4364 0.2188; neighbours 8 O at 2.32–2.41 Å
W ×4 at 0.0956 0.1321 0.1550; neighbours 5 O at 1.74–2.53 Å
O ×4 at 0.5324 0.0568 0.4784; neighbours 1 O at 1.53 Å, 2 Gd at 2.32 Å, 1 W at 2.53 Å
O ×4 at 0.0186 0.5754 0.1569; neighbours 1 W at 1.82 Å, 2 Gd at 2.35–2.41 Å
O ×4 at 0.2897 0.0554 0.0405; neighbours 1 W at 1.85 Å, 2 Gd at 2.38 Å
O ×4 at 0.2447 0.2584 0.2500; neighbours 1 W at 1.75 Å, 1 Gd at 2.33 Å
O ×4 at 0.2225 0.8399 0.0799; neighbours 1 W at 1.74 Å, 1 Gd at 2.39 Å
Volume 102.1 Å³ per formula unit, formation energy -18.74 eV per formula unit

---

Gd2W4O15
Space group P2_1/c (No. 14), 42 atoms in the conventional cell
Cell: a = 6.746 Å, b = 9.732 Å, c = 10.678 Å, β = 105.88 °
Gd ×4 at 0.2133 0.5228 0.7777; neighbours 7 O at 2.29–2.37 Å
W ×4 at 0.0832 0.2464 0.5121; neighbours 4 O at 1.76–1.81 Å
W ×4 at 0.3853 0.9019 0.8457; neighbours 5 O at 1.76–2.36 Å
O ×4 at 0.0154 0.6293 0.8942; neighbours 1 W at 1.76 Å, 1 Gd at 2.30 Å
O ×4 at 0.1220 0.9388 0.8220; neighbours 1 W at 1.76 Å, 1 Gd at 2.37 Å
O ×4 at 0.2194 0.3438 0.9184; neighbours 1 W at 1.77 Å, 1 Gd at 2.29 Å
O ×4 at 0.1223 0.6658 0.5973; neighbours 1 W at 1.77 Å, 1 Gd at 2.32 Å
O ×4 at 0.2562 0.3678 0.6154; neighbours 2 W at 1.81–2.36 Å, 1 Gd at 2.37 Å
O ×4 at 0.3919 0.7215 0.8539; neighbours 1 W at 1.76 Å, 1 Gd at 2.31 Å
O ×4 at 0.4384 0.9692 0.7049; neighbours 1 W at 1.76 Å, 1 Gd at 2.36 Å
O ×2 at 0.5000 0.5000 0.5000; neighbours 2 W at 1.88 Å
Volume 337.1 Å³ per formula unit, formation energy -55.38 eV per formula unit

---

Gd2W3O12
Space group C2/c (No. 15), 68 atoms in the conventional cell
Cell: a = 7.635 Å, b = 11.357 Å, c = 11.341 Å, β = 109.33 °
Gd ×8 at 0.8336 0.8768 0.9067; neighbours 8 O at 2.33–2.44 Å
W ×8 at 0.6456 0.8927 0.5512; neighbours 5 O at 1.74–2.15 Å
W ×4 at 0.5000 0.6324 0.7500; neighbours 4 O at 1.76–1.81 Å
O ×8 at 0.7227 0.8180 0.6980; neighbours 1 W at 1.79 Å, 1 Gd at 2.33 Å
O ×8 at 0.8320 0.0420 0.7791; neighbours 1 W at 1.76 Å, 1 Gd at 2.37 Å
O ×8 at 0.3718 0.7095 0.6077; neighbours 1 W at 1.81 Å, 2 Gd at 2.41–2.43 Å
O ×8 at 0.0524 0.7161 0.9394; neighbours 1 W at 1.74 Å, 1 Gd at 2.42 Å
O ×8 at 0.8649 0.9516 0.5410; neighbours 1 W at 1.84 Å, 2 Gd at 2.34–2.44 Å
O ×8 at 0.5605 0.9632 0.9219; neighbours 2 W at 1.88–2.15 Å, 1 Gd at 2.36 Å
Volume 232.0 Å³ per formula unit, formation energy -47.38 eV per formula unit

---

Gd2WO6
Space group P2_12_12_1 (No. 19), 36 atoms in the conventional cell
Cell: a = 5.262 Å, b = 9.095 Å, c = 9.966 Å
Gd ×4 at 0.9759 0.6034 0.5347; neighbours 9 O at 2.26–3.23 Å
Gd ×4 at 0.4678 0.7804 0.8716; neighbours 7 O at 2.31–2.40 Å
W ×4 at 0.9581 0.9951 0.6523; neighbours 6 O at 1.84–2.01 Å
O ×4 at 0.7480 0.0907 0.5078; neighbours 1 W at 2.01 Å, 3 Gd at 2.31–2.39 Å
O ×4 at 0.2266 0.1109 0.5659; neighbours 1 W at 1.96 Å, 3 Gd at 2.31–2.55 Å
O ×4 at 0.6851 0.8625 0.6799; neighbours 1 W at 1.90 Å, 3 Gd at 2.35–3.16 Å
O ×4 at 0.6899 0.8610 0.2626; neighbours 1 W at 1.88 Å, 2 Gd at 2.34–2.36 Å
O ×4 at 0.3265 0.0491 0.2922; neighbours 1 W at 1.84 Å, 2 Gd at 2.33–2.35 Å
O ×4 at 0.4281 0.1533 0.0263; neighbours 1 W at 1.94 Å, 3 Gd at 2.26–3.23 Å
Volume 119.2 Å³ per formula unit, formation energy -29.24 eV per formula unit